Relaxed crystal structures (calculated, from a machine-learned potential, ±0.03 eV per atom)

### Na2WO6
Space group Pbca (No. 61), 72 atoms in the conventional cell
Cell: a = 8.517 Å, b = 10.247 Å, c = 14.310 Å
Na ×8 at 0.7998 0.4060 0.8749; neighbours 6 O at 2.28–2.96 Å
Na ×8 at 0.6719 0.5132 0.0588; neighbours 6 O at 2.25–3.02 Å
W ×8 at 0.0446 0.2040 0.5192; neighbours 4 O at 1.77–1.80 Å
O ×8 at 0.8631 0.1387 0.5563; neighbours 1 W at 1.77 Å, 2 Na at 2.25–2.69 Å
O ×8 at 0.2030 0.1152 0.5701; neighbours 1 W at 1.78 Å, 2 Na at 2.28–2.37 Å
O ×8 at 0.0578 0.3723 0.5549; neighbours 1 W at 1.80 Å, 3 Na at 2.28–2.38 Å
O ×8 at 0.0494 0.1839 0.3963; neighbours 1 W at 1.77 Å, 2 Na at 2.34–3.02 Å
O ×8 at 0.0590 0.0422 0.7686; neighbours 1 O at 1.20 Å, 2 Na at 2.71–2.76 Å
O ×8 at 0.5791 0.5661 0.7633; neighbours 1 O at 1.20 Å, 1 Na at 2.96 Å
Volume 156.1 Å³ per formula unit, formation energy -15.20 eV per formula unit

### NaWO3
Space group Pm-3m (No. 221), 5 atoms in the conventional cell
Cell: a = 3.867 Å
Na ×1 at 0.0000 0.0000 0.0000; neighbours 12 O at 2.73 Å
W ×1 at 0.5000 0.5000 0.5000; neighbours 6 O at 1.93 Å
O ×3 at 0.0000 0.5000 0.5000; neighbours 2 W at 1.93 Å, 4 Na at 2.73 Å
Volume 57.8 Å³ per formula unit, formation energy -11.19 eV per formula unit

### Na7W9O27
Space group P-1 (No. 2), 43 atoms in the conventional cell
Cell: a = 6.664 Å, b = 8.602 Å, c = 9.422 Å, α = 79.48 °, β = 90.00 °, γ = 75.03 °
Na ×1 at 0.5000 0.5000 0.5000; neighbours 12 O at 2.70–2.72 Å
Na ×2 at 0.8345 0.5027 0.1672; neighbours 12 O at 2.69–2.74 Å
Na ×2 at 0.2746 0.1638 0.3901; neighbours 12 O at 2.68–2.76 Å
Na ×2 at 0.3844 0.8355 0.9440; neighbours 12 O at 2.69–2.75 Å
W ×1 at 0.0000 0.5000 0.5000; neighbours 6 O at 1.92 Å
W ×2 at 0.7801 0.1652 0.3901; neighbours 6 O at 1.90–1.94 Å
W ×2 at 0.1109 0.1642 0.0556; neighbours 6 O at 1.90–1.95 Å
W ×2 at 0.3318 0.5017 0.1675; neighbours 6 O at 1.91–1.94 Å
W ×2 at 0.5563 0.8336 0.2781; neighbours 6 O at 1.92 Å
O ×2 at 0.1119 0.6649 0.5581; neighbours 2 W at 1.92 Å, 3 Na at 2.70–2.72 Å
O ×1 at 0.0000 0.0000 0.5000; neighbours 2 W at 1.90 Å, 2 Na at 2.68 Å
O ×2 at 0.7755 0.6649 0.3899; neighbours 2 W at 1.92 Å, 3 Na at 2.70–2.73 Å
O ×2 at 0.6075 0.1663 0.5538; neighbours 2 W at 1.92 Å, 3 Na at 2.69–2.72 Å
O ×2 at 0.1680 0.4964 0.3337; neighbours 2 W at 1.91–1.93 Å, 3 Na at 2.70–2.72 Å
O ×2 at 0.9439 0.1699 0.2218; neighbours 2 W at 1.92 Å, 3 Na at 2.70–2.72 Å
O ×2 at 0.7778 0.6663 0.8890; neighbours 2 W at 1.93–1.95 Å, 4 Na at 2.72–2.75 Å
O ×2 at 0.4483 0.6648 0.2219; neighbours 2 W at 1.91–1.93 Å, 3 Na at 2.69–2.73 Å
O ×1 at 0.0000 0.0000 0.0000; neighbours 2 W at 1.90 Å, 2 Na at 2.69 Å
O ×2 at 0.8884 0.3347 0.9465; neighbours 2 W at 1.92–1.93 Å, 3 Na at 2.70 Å
O ×2 at 0.6635 0.0017 0.3338; neighbours 2 W at 1.92 Å, 3 Na at 2.70 Å
O ×2 at 0.3361 0.0013 0.1659; neighbours 2 W at 1.92 Å, 3 Na at 2.71 Å
O ×2 at 0.5556 0.3337 0.2776; neighbours 2 W at 1.93 Å, 4 Na at 2.72–2.76 Å
O ×2 at 0.2814 0.1662 0.8909; neighbours 2 W at 1.92 Å, 3 Na at 2.70 Å
O ×1 at 0.5000 0.5000 0.0000; neighbours 2 W at 1.94 Å, 4 Na at 2.74 Å
Volume 512.4 Å³ per formula unit, formation energy -96.74 eV per formula unit

### Na4XeO14
Space group P1 (No. 1), 76 atoms in the conventional cell
Cell: a = 9.470 Å, b = 10.485 Å, c = 13.973 Å, α = 89.98 °, β = 83.10 °, γ = 89.99 °
Na: neighbours 6 to 10 O at 2.30–3.03 Å
O: neighbours 1 to 2 O at 1.20–1.38 Å, 0 to 4 Na at 2.30–3.03 Å
Volume 344.4 Å³ per formula unit, formation energy -8.97 eV per formula unit